# Relaxed crystal structures (calculated, ±0.03 eV/atom)

Li2NiTi4P4O20
Space group P-1 (No. 2), 31 atoms in the conventional cell
Cell: a = 6.366 Å, b = 7.209 Å, c = 7.348 Å, α = 90.04 °, β = 90.03 °, γ = 90.63 °
Li ×1 at 0.0000 0.5000 0.5000; neighbours 6 O at 1.98–2.21 Å
Li ×1 at 0.0000 0.0000 0.0000; neighbours 6 O at 2.05–2.15 Å
Ti ×2 at 0.2598 0.7296 0.8392; neighbours 6 O at 1.75–2.16 Å
Ti ×2 at 0.7522 0.2149 0.6686; neighbours 6 O at 1.68–2.29 Å
Ni ×1 at 0.5000 0.5000 0.5000; neighbours 6 O at 2.03–2.12 Å
P ×2 at 0.7503 0.6279 0.8730; neighbours 4 O at 1.52–1.57 Å
P ×2 at 0.2446 0.1301 0.6236; neighbours 4 O at 1.52–1.54 Å
O ×2 at 0.5593 0.7429 0.3648; neighbours 1 P at 1.54 Å, 1 Ti at 2.02 Å, 1 Ni at 2.05 Å
O ×2 at 0.4429 0.2503 0.1266; neighbours 1 P at 1.52 Å, 1 Ti at 1.91 Å
O ×2 at 0.7544 0.5082 0.0435; neighbours 1 P at 1.52 Å, 1 Ti at 1.92 Å
O ×2 at 0.2563 0.0207 0.4459; neighbours 1 P at 1.53 Å, 1 Ti at 1.89 Å
O ×2 at 0.2671 0.6517 0.6137; neighbours 2 Ti at 1.75–2.29 Å, 1 Ni at 2.03 Å, 1 Li at 2.18 Å
O ×2 at 0.7676 0.1588 0.8895; neighbours 2 Ti at 1.68–2.16 Å, 1 Li at 2.05 Å
O ×2 at 0.9459 0.7500 0.8626; neighbours 1 P at 1.52 Å, 1 Ti at 2.01 Å, 1 Li at 2.09 Å
O ×2 at 0.0542 0.2577 0.6171; neighbours 1 P at 1.53 Å, 1 Ti at 1.98 Å, 1 Li at 1.98 Å
O ×2 at 0.7410 0.5012 0.6995; neighbours 1 P at 1.57 Å, 1 Ti at 2.08 Å, 1 Ni at 2.12 Å, 1 Li at 2.21 Å
O ×2 at 0.2326 0.0019 0.7874; neighbours 1 P at 1.52 Å, 1 Ti at 2.01 Å, 1 Li at 2.15 Å
Volume 337.2 Å³ per formula unit, formation energy -2.805 eV/atom

---

Li4NiV3P4O16
Space group Pm (No. 6), 28 atoms in the conventional cell
Cell: a = 4.671 Å, b = 5.932 Å, c = 10.209 Å, β = 90.02 °
Li ×2 at 0.9980 0.2492 0.0042; neighbours 6 O at 2.06–2.19 Å
Li ×2 at 0.5010 0.7499 0.4972; neighbours 6 O at 2.07–2.16 Å
V ×1 at 0.5168 0.0000 0.7729; neighbours 6 O at 2.12–2.17 Å
V ×1 at 0.4812 0.5000 0.2270; neighbours 6 O at 2.11–2.17 Å
V ×1 at 0.0192 0.5000 0.7254; neighbours 6 O at 2.11–2.17 Å
Ni ×1 at 0.9795 0.0000 0.2753; neighbours 6 O at 2.04–2.14 Å
P ×1 at 0.9158 0.5000 0.4077; neighbours 4 O at 1.52–1.56 Å
P ×1 at 0.5886 0.5000 0.9097; neighbours 4 O at 1.52–1.56 Å
P ×1 at 0.4097 0.0000 0.0949; neighbours 4 O at 1.52–1.55 Å
P ×1 at 0.0867 0.0000 0.5866; neighbours 4 O at 1.52–1.56 Å
O ×1 at 0.7908 0.5000 0.5466; neighbours 1 P at 1.53 Å, 2 Li at 2.07 Å, 1 V at 2.11 Å
O ×2 at 0.7799 0.2933 0.3366; neighbours 1 P at 1.56 Å, 1 Ni at 2.07 Å, 1 Li at 2.11 Å, 1 V at 2.17 Å
O ×1 at 0.7622 0.0000 0.5931; neighbours 1 P at 1.52 Å, 2 Li at 2.16 Å, 1 V at 2.16 Å
O ×1 at 0.7348 0.0000 0.1023; neighbours 1 P at 1.52 Å, 1 Ni at 2.10 Å, 2 Li at 2.17 Å
O ×2 at 0.7272 0.2944 0.8393; neighbours 1 P at 1.56 Å, 2 V at 2.12–2.17 Å, 1 Li at 2.12 Å
O ×1 at 0.7094 0.5000 0.0492; neighbours 1 P at 1.53 Å, 2 Li at 2.06 Å, 1 V at 2.11 Å
O ×1 at 0.2937 0.0000 0.9542; neighbours 1 P at 1.54 Å, 2 Li at 2.09 Å, 1 V at 2.12 Å
O ×2 at 0.2681 0.7953 0.1646; neighbours 1 P at 1.55 Å, 1 Li at 2.08 Å, 1 V at 2.11 Å, 1 Ni at 2.14 Å
O ×1 at 0.2641 0.5000 0.9046; neighbours 1 P at 1.52 Å, 1 V at 2.16 Å, 2 Li at 2.19 Å
O ×1 at 0.2405 0.5000 0.4054; neighbours 1 P at 1.52 Å, 2 Li at 2.13 Å, 1 V at 2.14 Å
O ×2 at 0.2263 0.7951 0.6574; neighbours 1 P at 1.56 Å, 1 Li at 2.10 Å, 2 V at 2.12–2.17 Å
O ×1 at 0.2058 0.0000 0.4465; neighbours 1 P at 1.53 Å, 1 Ni at 2.04 Å, 2 Li at 2.09 Å
Volume 282.9 Å³ per formula unit, formation energy -2.497 eV/atom

---

Li6NiV3P6O24
Space group P1 (No. 1), 40 atoms in the conventional cell
Cell: a = 8.199 Å, b = 8.263 Å, c = 8.803 Å, α = 62.82 °, β = 63.16 °, γ = 60.57 °
Li ×1 at 0.2370 0.9420 0.1390; neighbours 4 O at 1.97–2.30 Å
Li ×1 at 0.5675 0.2267 0.3692; neighbours 4 O at 1.94–2.03 Å
Li ×1 at 0.8212 0.5741 0.3547; neighbours 4 O at 1.89–2.07 Å
Li ×1 at 0.3950 0.7776 0.6309; neighbours 4 O at 1.92–2.05 Å
Li ×1 at 0.1594 0.4239 0.6387; neighbours 4 O at 1.93–2.01 Å
Li ×1 at 0.7357 0.0787 0.8600; neighbours 3 O at 1.89–1.99 Å
V ×1 at 0.8399 0.8463 0.4539; neighbours 6 O at 1.93–2.08 Å
V ×1 at 0.6360 0.6427 0.0615; neighbours 6 O at 1.79–1.98 Å
V ×1 at 0.3368 0.3557 0.9337; neighbours 6 O at 1.89–2.04 Å
Ni ×1 at 0.1331 0.1524 0.5470; neighbours 6 O at 2.02–2.15 Å
P ×1 at 0.5241 0.9550 0.2539; neighbours 4 O at 1.51–1.56 Å
P ×1 at 0.2390 0.5364 0.2525; neighbours 4 O at 1.51–1.54 Å
P ×1 at 0.9484 0.2492 0.2477; neighbours 4 O at 1.52–1.56 Å
P ×1 at 0.0202 0.7502 0.7562; neighbours 4 O at 1.52–1.55 Å
P ×1 at 0.7373 0.4662 0.7432; neighbours 4 O at 1.50–1.57 Å
P ×1 at 0.4498 0.0400 0.7461; neighbours 4 O at 1.51–1.54 Å
O ×1 at 0.4904 0.8991 0.9257; neighbours 1 P at 1.54 Å, 1 V at 1.96 Å, 1 Li at 2.08 Å
O ×1 at 0.8775 0.6883 0.9390; neighbours 1 P at 1.53 Å, 1 V at 1.91 Å
O ×1 at 0.6615 0.9860 0.3041; neighbours 1 P at 1.54 Å, 1 V at 1.98 Å, 1 Li at 2.00 Å
O ×1 at 0.6732 0.5348 0.9074; neighbours 1 P at 1.57 Å, 1 V at 1.79 Å
O ×1 at 0.6216 0.7481 0.2301; neighbours 1 P at 1.56 Å, 1 Li at 1.95 Å, 1 V at 1.97 Å
O ×1 at 0.3320 0.9625 0.4014; neighbours 1 P at 1.52 Å, 1 Li at 2.01 Å, 1 Ni at 2.05 Å
O ×1 at 0.0233 0.6672 0.3034; neighbours 1 P at 1.53 Å, 1 Li at 1.95 Å, 1 V at 2.00 Å
O ×1 at 0.3655 0.6518 0.2064; neighbours 1 P at 1.54 Å, 1 V at 1.98 Å, 1 Li at 2.00 Å
O ×1 at 0.7412 0.3793 0.2212; neighbours 1 P at 1.56 Å, 1 Li at 1.97 Å, 1 V at 1.98 Å
O ×1 at 0.9934 0.7014 0.6201; neighbours 1 P at 1.55 Å, 1 V at 1.93 Å, 1 Li at 1.98 Å
O ×1 at 0.9802 0.9646 0.7082; neighbours 1 P at 1.52 Å, 1 Li at 1.89 Å, 1 Ni at 2.07 Å
O ×1 at 0.6921 0.6526 0.5859; neighbours 1 P at 1.54 Å, 2 Li at 2.05–2.07 Å, 1 V at 2.08 Å
O ×1 at 0.2857 0.3530 0.4111; neighbours 1 P at 1.54 Å, 2 Li at 1.94–2.01 Å, 1 Ni at 2.15 Å
O ×1 at 0.9756 0.0340 0.3039; neighbours 1 P at 1.54 Å, 1 Li at 1.97 Å, 1 V at 1.97 Å
O ×1 at 0.9587 0.3043 0.3851; neighbours 1 P at 1.52 Å, 1 Li at 1.89 Å, 1 Ni at 2.02 Å
O ×1 at 0.2307 0.6236 0.7629; neighbours 1 P at 1.53 Å, 1 Li at 1.92 Å, 1 V at 2.04 Å
O ×1 at 0.6071 0.3595 0.7879; neighbours 1 P at 1.52 Å, 1 Li at 1.94 Å, 1 V at 2.01 Å
O ×1 at 0.9495 0.3362 0.7075; neighbours 1 P at 1.50 Å, 1 Li at 1.93 Å, 1 Ni at 2.09 Å
O ×1 at 0.6425 0.0308 0.5941; neighbours 1 P at 1.54 Å, 1 V at 1.99 Å, 1 Li at 2.03 Å
O ×1 at 0.3562 0.2473 0.7608; neighbours 1 P at 1.54 Å, 1 Li at 1.93 Å, 1 V at 2.01 Å
O ×1 at 0.2855 0.4851 0.0899; neighbours 1 P at 1.51 Å, 1 V at 1.89 Å
O ×1 at 0.3148 0.9949 0.7101; neighbours 1 P at 1.51 Å, 1 Li at 1.93 Å, 1 Ni at 2.07 Å
O ×1 at 0.1085 0.2764 0.0713; neighbours 1 P at 1.52 Å, 1 V at 1.96 Å, 1 Li at 2.30 Å
O ×1 at 0.5024 0.1023 0.0744; neighbours 1 P at 1.51 Å, 1 Li at 1.99 Å, 1 V at 2.03 Å
Volume 441.7 Å³ per formula unit, formation energy -2.551 eV/atom

---

Li6Ni3VP6O24
Space group P1 (No. 1), 40 atoms in the conventional cell
Cell: a = 8.145 Å, b = 8.271 Å, c = 8.664 Å, α = 62.09 °, β = 89.52 °, γ = 60.50 °
Li ×1 at 0.7403 0.9343 0.1386; neighbours 4 O at 1.90–2.00 Å
Li ×1 at 0.3468 0.5820 0.1459; neighbours 4 O at 1.91–1.97 Å
Li ×1 at 0.4581 0.0681 0.3950; neighbours 3 O at 2.01–2.03 Å
Li ×1 at 0.6672 0.4257 0.8421; neighbours 4 O at 1.94–2.00 Å
Li ×1 at 0.9271 0.8083 0.8502; neighbours 4 O at 1.90–2.07 Å
Li ×1 at 0.2728 0.0697 0.8513; neighbours 4 O at 1.92–2.04 Å
V ×1 at 0.8609 0.2934 0.5475; neighbours 6 O at 1.75–1.98 Å
Ni ×1 at 0.1442 0.7129 0.4331; neighbours 6 O at 1.82–2.05 Å
Ni ×1 at 0.3506 0.3086 0.0377; neighbours 6 O at 1.99–2.20 Å
Ni ×1 at 0.6480 0.7096 0.9345; neighbours 6 O at 1.98–2.12 Å
P ×1 at 0.4592 0.7889 0.2549; neighbours 4 O at 1.50–1.58 Å
P ×1 at 0.7535 0.2140 0.2346; neighbours 4 O at 1.50–1.59 Å
P ×1 at 0.0509 0.5041 0.2457; neighbours 4 O at 1.51–1.56 Å
P ×1 at 0.9710 0.5061 0.7294; neighbours 4 O at 1.52–1.57 Å
P ×1 at 0.2435 0.7952 0.7402; neighbours 4 O at 1.50–1.57 Å
P ×1 at 0.5455 0.2163 0.7434; neighbours 4 O at 1.48–1.58 Å
O ×1 at 0.5665 0.2315 0.9134; neighbours 1 P at 1.55 Å, 2 Li at 2.00 Å, 1 Ni at 2.04 Å
O ×1 at 0.1728 0.3230 0.8688; neighbours 1 P at 1.52 Å, 1 Li at 1.92 Å, 1 Ni at 1.99 Å
O ×1 at 0.2707 0.8490 0.3077; neighbours 1 P at 1.50 Å, 1 Ni at 1.87 Å
O ×1 at 0.2268 0.6397 0.9206; neighbours 1 P at 1.55 Å, 2 Li at 1.92–2.04 Å, 1 Ni at 2.06 Å
O ×1 at 0.5128 0.9509 0.2283; neighbours 1 P at 1.52 Å, 2 Li at 1.97–2.02 Å, 1 Ni at 2.20 Å
O ×1 at 0.6318 0.5539 0.4152; neighbours 1 P at 1.58 Å, 1 V at 1.79 Å
O ×1 at 0.8801 0.9953 0.2539; neighbours 1 P at 1.50 Å, 1 Li at 1.90 Å, 1 Ni at 2.05 Å
O ×1 at 0.5440 0.2704 0.2385; neighbours 1 P at 1.54 Å, 2 Li at 1.97–2.03 Å, 1 Ni at 2.16 Å
O ×1 at 0.1909 0.3214 0.2181; neighbours 1 P at 1.51 Å, 1 Li at 2.01 Å, 1 Ni at 2.03 Å
O ×1 at 0.9839 0.6259 0.5356; neighbours 1 P at 1.53 Å, 1 Ni at 1.82 Å
O ×1 at 0.8708 0.3915 0.7149; neighbours 1 P at 1.57 Å, 1 Li at 1.96 Å, 1 V at 1.98 Å
O ×1 at 0.1383 0.8121 0.5865; neighbours 1 P at 1.50 Å, 1 Ni at 1.85 Å
O ×1 at 0.8364 0.2025 0.4079; neighbours 1 P at 1.59 Å, 1 V at 1.75 Å
O ×1 at 0.1490 0.6108 0.2706; neighbours 1 P at 1.53 Å, 1 Li at 1.91 Å, 1 Ni at 1.94 Å
O ×1 at 0.0026 0.3912 0.4257; neighbours 1 P at 1.56 Å, 1 V at 1.79 Å
O ×1 at 0.8399 0.6703 0.7802; neighbours 1 P at 1.52 Å, 1 Li at 1.90 Å, 1 Ni at 2.05 Å
O ×1 at 0.4545 0.7323 0.7512; neighbours 1 P at 1.52 Å, 1 Li at 1.97 Å, 1 Ni at 2.12 Å
O ×1 at 0.1175 0.0270 0.7160; neighbours 1 P at 1.57 Å, 1 V at 1.96 Å, 1 Li at 1.99 Å
O ×1 at 0.3980 0.4329 0.5791; neighbours 1 P at 1.48 Å, 1 Ni at 1.95 Å
O ×1 at 0.5103 0.0380 0.7825; neighbours 1 P at 1.52 Å, 1 Li at 1.95 Å, 1 Ni at 2.01 Å
O ×1 at 0.7548 0.3920 0.0688; neighbours 1 P at 1.51 Å, 1 Li at 1.94 Å, 1 Ni at 1.98 Å
O ×1 at 0.7564 0.1393 0.7128; neighbours 1 P at 1.58 Å, 1 V at 1.93 Å, 1 Li at 2.02 Å
O ×1 at 0.8572 0.6901 0.0922; neighbours 1 P at 1.53 Å, 2 Li at 2.00–2.07 Å, 1 Ni at 2.09 Å
O ×1 at 0.4454 0.7718 0.0872; neighbours 1 P at 1.53 Å, 2 Li at 1.96–2.04 Å, 1 Ni at 2.12 Å
Volume 429.7 Å³ per formula unit, formation energy -2.313 eV/atom

---

Li8Ni3VP6O24
Space group R3 (No. 146), 126 atoms in the conventional cell
Cell: a = 8.676 Å, c = 20.132 Å
Li ×9 at 0.3150 0.2648 0.4087; neighbours 4 O at 1.96–2.47 Å
Li ×3 at 0.0000 0.0000 0.5001; neighbours 6 O at 2.20 Å
Li ×3 at 0.0000 0.0000 0.0055; neighbours 6 O at 2.22–2.33 Å
Li ×9 at 0.0433 0.2967 0.5935; neighbours 4 O at 1.95–2.24 Å
V ×3 at 0.0000 0.0000 0.8548; neighbours 6 O at 1.86–1.98 Å
Ni ×3 at 0.0000 0.0000 0.3554; neighbours 6 O at 2.03–2.11 Å
Ni ×3 at 0.0000 0.0000 0.1453; neighbours 6 O at 1.96–2.07 Å
Ni ×3 at 0.0000 0.0000 0.6441; neighbours 6 O at 1.98–2.06 Å
P ×9 at 0.0380 0.3693 0.4156; neighbours 4 O at 1.51–1.55 Å
P ×9 at 0.3707 0.3389 0.5828; neighbours 4 O at 1.49–1.58 Å
O ×9 at 0.0252 0.2184 0.6854; neighbours 1 P at 1.51 Å, 1 Li at 1.95 Å, 1 Ni at 1.98 Å
O ×9 at 0.0175 0.1937 0.8088; neighbours 1 P at 1.55 Å, 1 V at 1.86 Å
O ×9 at 0.8395 0.3088 0.4144; neighbours 1 P at 1.53 Å, 2 Li at 1.96–2.22 Å, 1 Ni at 2.07 Å
O ×9 at 0.0607 0.2056 0.4242; neighbours 1 P at 1.54 Å, 3 Li at 2.02–2.47 Å, 1 Ni at 2.11 Å
O ×9 at 0.8139 0.0281 0.1894; neighbours 1 P at 1.49 Å, 1 Ni at 1.96 Å
O ×9 at 0.3062 0.4796 0.5846; neighbours 1 P at 1.58 Å, 1 V at 1.98 Å, 2 Li at 2.03–2.33 Å
O ×9 at 0.1980 0.1562 0.5775; neighbours 1 P at 1.55 Å, 3 Li at 2.04–2.24 Å, 1 Ni at 2.06 Å
O ×9 at 0.2288 0.1948 0.3145; neighbours 1 P at 1.52 Å, 1 Li at 2.02 Å, 1 Ni at 2.03 Å
Volume 437.5 Å³ per formula unit, formation energy -2.387 eV/atom

---

Li6Ni3WP6O24
Space group P1 (No. 1), 40 atoms in the conventional cell
Cell: a = 8.330 Å, b = 8.332 Å, c = 8.853 Å, α = 117.37 °, β = 90.42 °, γ = 119.96 °
Li ×1 at 0.9271 0.9060 0.8826; neighbours 3 O at 1.85–2.01 Å
Li ×1 at 0.2769 0.9326 0.8482; neighbours 4 O at 1.91–2.06 Å
Li ×1 at 0.5496 0.0870 0.6198; neighbours 3 O at 1.95–1.98 Å
Li ×1 at 0.7120 0.0713 0.1567; neighbours 4 O at 1.91–2.05 Å
Li ×1 at 0.3496 0.4377 0.1473; neighbours 4 O at 1.91–2.10 Å
Li ×1 at 0.0870 0.7973 0.1481; neighbours 4 O at 1.88–2.11 Å
Ni ×1 at 0.8570 0.7090 0.5544; neighbours 6 O at 1.92–2.11 Å
Ni ×1 at 0.6617 0.3189 0.9644; neighbours 6 O at 2.05–2.24 Å
Ni ×1 at 0.3553 0.7059 0.0526; neighbours 6 O at 1.99–2.07 Å
P ×1 at 0.9545 0.5099 0.7602; neighbours 4 O at 1.50–1.62 Å
P ×1 at 0.5530 0.8071 0.7615; neighbours 4 O at 1.49–1.63 Å
P ×1 at 0.2561 0.2125 0.7665; neighbours 4 O at 1.50–1.62 Å
P ×1 at 0.7617 0.7968 0.2550; neighbours 4 O at 1.48–1.63 Å
P ×1 at 0.4579 0.2179 0.2517; neighbours 4 O at 1.47–1.62 Å
P ×1 at 0.0392 0.5057 0.2621; neighbours 4 O at 1.49–1.62 Å
W ×1 at 0.1474 0.2970 0.4504; neighbours 6 O at 1.84–1.97 Å
O ×1 at 0.8394 0.3130 0.1225; neighbours 1 P at 1.53 Å, 1 Li at 1.92 Å, 1 Ni at 2.06 Å
O ×1 at 0.8065 0.6529 0.1032; neighbours 1 P at 1.53 Å, 1 Li at 1.95 Å, 1 Ni at 2.05 Å
O ×1 at 0.8678 0.6153 0.7277; neighbours 1 P at 1.50 Å, 1 Li at 1.93 Å, 1 Ni at 2.04 Å
O ×1 at 0.4351 0.2270 0.0825; neighbours 1 P at 1.55 Å, 2 Li at 2.03–2.06 Å, 1 Ni at 2.14 Å
O ×1 at 0.8179 0.3251 0.7841; neighbours 1 P at 1.50 Å, 1 Li at 1.98 Å, 1 Ni at 2.07 Å
O ×1 at 0.0108 0.3964 0.5842; neighbours 1 P at 1.62 Å, 1 W at 1.86 Å
O ×1 at 0.7411 0.8605 0.7242; neighbours 1 P at 1.49 Å, 1 Li at 1.85 Å, 1 Ni at 2.07 Å
O ×1 at 0.4956 0.9569 0.7672; neighbours 1 P at 1.53 Å, 2 Li at 1.91–1.98 Å, 1 Ni at 2.24 Å
O ×1 at 0.4568 0.2596 0.7690; neighbours 1 P at 1.51 Å, 1 Li at 1.95 Å, 1 Ni at 2.12 Å
O ×1 at 0.8346 0.8391 0.4306; neighbours 1 P at 1.48 Å, 1 Ni at 1.92 Å
O ×1 at 0.8926 0.0348 0.2767; neighbours 1 P at 1.63 Å, 1 W at 1.97 Å, 1 Li at 2.05 Å
O ×1 at 0.6007 0.4352 0.4122; neighbours 1 P at 1.47 Å, 1 Ni at 1.95 Å
O ×1 at 0.3805 0.5653 0.5949; neighbours 1 P at 1.63 Å, 1 W at 1.84 Å
O ×1 at 0.1194 0.9966 0.7534; neighbours 1 P at 1.52 Å, 2 Li at 1.95–2.01 Å, 1 Ni at 2.11 Å
O ×1 at 0.1793 0.1958 0.5874; neighbours 1 P at 1.62 Å, 1 W at 1.85 Å
O ×1 at 0.5525 0.7268 0.2124; neighbours 1 P at 1.51 Å, 1 Li at 1.91 Å, 1 Ni at 2.05 Å
O ×1 at 0.4840 0.0388 0.2204; neighbours 1 P at 1.51 Å, 1 Li at 1.91 Å, 1 Ni at 2.07 Å
O ×1 at 0.2473 0.1420 0.2829; neighbours 1 P at 1.62 Å, 1 W at 1.97 Å, 1 Li at 2.11 Å
O ×1 at 0.0317 0.6337 0.4436; neighbours 1 P at 1.49 Å, 1 Ni at 1.96 Å
O ×1 at 0.1715 0.6523 0.2001; neighbours 1 P at 1.51 Å, 1 Li at 1.88 Å, 1 Ni at 2.03 Å
O ×1 at 0.5511 0.7947 0.9265; neighbours 1 P at 1.51 Å, 1 Li at 1.95 Å, 1 Ni at 2.01 Å
O ×1 at 0.1415 0.3921 0.2847; neighbours 1 P at 1.62 Å, 1 W at 1.97 Å, 1 Li at 2.10 Å
O ×1 at 0.2468 0.3875 0.9187; neighbours 1 P at 1.50 Å, 1 Li at 1.96 Å, 1 Ni at 1.99 Å
O ×1 at 0.1497 0.6951 0.9095; neighbours 1 P at 1.54 Å, 2 Li at 2.06 Å, 1 Ni at 2.06 Å
Volume 449.8 Å³ per formula unit, formation energy -2.322 eV/atom

---

LiNiTbPrO6
Space group Cc (No. 9), 40 atoms in the conventional cell
Cell: a = 8.153 Å, b = 8.656 Å, c = 7.387 Å, β = 90.34 °
Li ×4 at 0.3042 0.7742 0.0098; neighbours 4 O at 1.89–2.06 Å
Tb ×4 at 0.5019 0.1312 0.2261; neighbours 8 O at 2.23–2.45 Å
Pr ×4 at 0.4893 0.5546 0.2580; neighbours 6 O at 2.27–2.45 Å
Ni ×4 at 0.7277 0.2411 0.5050; neighbours 5 O at 1.89–2.11 Å
O ×4 at 0.7612 0.2125 0.2506; neighbours 1 Li at 1.89 Å, 1 Ni at 1.92 Å, 1 Tb at 2.23 Å, 1 Pr at 2.31 Å
O ×4 at 0.2271 0.1896 0.2475; neighbours 1 Ni at 1.89 Å, 1 Li at 2.06 Å, 1 Pr at 2.27 Å, 1 Tb at 2.30 Å
O ×4 at 0.4213 0.9757 0.9947; neighbours 1 O at 1.52 Å, 1 Li at 1.99 Å, 2 Tb at 2.27–2.29 Å
O ×4 at 0.6070 0.9743 0.0016; neighbours 1 O at 1.52 Å, 1 Ni at 2.11 Å, 2 Tb at 2.31–2.38 Å
O ×4 at 0.4394 0.3419 0.0520; neighbours 1 Ni at 1.90 Å, 1 Tb at 2.29 Å, 2 Pr at 2.39–2.42 Å
O ×4 at 0.5216 0.6637 0.9547; neighbours 1 Ni at 1.91 Å, 1 Li at 2.06 Å, 2 Pr at 2.40–2.45 Å, 1 Tb at 2.45 Å
Volume 130.3 Å³ per formula unit, formation energy -2.412 eV/atom

---

Rb5LiNiSi2O8
Space group C2/c (No. 15), 68 atoms in the conventional cell
Cell: a = 8.541 Å, b = 10.166 Å, c = 13.702 Å, β = 101.18 °
Rb ×4 at 0.5000 0.8694 0.7500; neighbours 6 O at 2.78–3.00 Å
Rb ×8 at 0.7260 0.8143 0.3505; neighbours 8 O at 2.77–3.56 Å
Rb ×8 at 0.6059 0.6456 0.0728; neighbours 7 O at 2.78–3.64 Å
Li ×4 at 0.5000 0.4564 0.2500; neighbours 4 O at 1.92–1.98 Å
Si ×8 at 0.7520 0.0325 0.6306; neighbours 4 O at 1.62–1.66 Å
Ni ×4 at 0.5000 0.0000 0.5000; neighbours 4 O at 1.89 Å
O ×8 at 0.5690 0.0918 0.6210; neighbours 1 Si at 1.66 Å, 1 Ni at 1.89 Å, 4 Rb at 2.78–3.31 Å
O ×8 at 0.1955 0.9454 0.7695; neighbours 1 Si at 1.62 Å, 1 Li at 1.92 Å, 4 Rb at 2.78–3.09 Å
O ×8 at 0.2825 0.0558 0.4730; neighbours 1 Si at 1.66 Å, 1 Ni at 1.91 Å, 4 Rb at 2.77–3.38 Å
O ×8 at 0.6103 0.3574 0.3675; neighbours 1 Si at 1.62 Å, 1 Li at 1.98 Å, 6 Rb at 2.82–3.64 Å
Volume 291.8 Å³ per formula unit, formation energy -2.352 eV/atom